Relaxed crystal structure (calculated, machine-learned potential, ±5 kJ/mol per atom)

ScTcAl2
Space group Imm2 (No. 44), 8 atoms in the conventional cell
Cell: a = 3.403 Å, b = 4.389 Å, c = 8.690 Å
Sc ×2 at 0.0000 0.0000 0.2410
Al ×2 at 0.5000 0.5000 0.2585
Al ×2 at 0.0000 0.5000 0.0088
Tc ×2 at 0.5000 0.0000 0.9916
Volume 64.9 Å³ per formula unit, formation energy −125 kJ/mol

---

Relaxed crystal structures (±1.2 kcal/mol per atom)

Li2Mn4OF8
Space group Cc (No. 9), 60 atoms in the conventional cell
Cell: a = 9.275 Å, b = 5.274 Å, c = 14.305 Å, β = 90.56 °
Li ×4 at 0.0028 0.0070 0.8418; neighbours 6 F at 2.00–2.16 Å
Li ×4 at 0.4908 0.4675 0.6305; neighbours 1 O at 1.90 Å, 3 F at 1.93–2.24 Å
Mn ×4 at 0.3372 0.9972 0.9790; neighbours 1 O at 2.04 Å, 5 F at 2.10–2.37 Å
Mn ×4 at 0.3300 0.0115 0.6841; neighbours 1 O at 2.02 Å, 5 F at 2.09–2.29 Å
Mn ×4 at 0.1687 0.5067 0.8134; neighbours 6 F at 2.05–2.17 Å
Mn ×4 at 0.1734 0.5300 0.0311; neighbours 1 O at 1.96 Å, 5 F at 2.05–2.34 Å
O ×4 at 0.3356 0.7279 0.0809; neighbours 1 Li at 1.90 Å, 3 Mn at 1.96–2.04 Å
F ×4 at 0.4995 0.7973 0.2532; neighbours 2 Li at 2.05–2.24 Å, 2 Mn at 2.06–2.11 Å
F ×4 at 0.4828 0.8101 0.5832; neighbours 1 Li at 1.93 Å, 3 Mn at 2.10–2.29 Å
F ×4 at 0.3498 0.3310 0.2570; neighbours 1 Li at 2.04 Å, 2 Mn at 2.06–2.09 Å
F ×4 at 0.1736 0.8282 0.5872; neighbours 1 Li at 1.95 Å, 3 Mn at 2.05–2.37 Å
F ×4 at 0.3202 0.3553 0.9159; neighbours 3 Mn at 2.10–2.34 Å, 1 Li at 2.16 Å
F ×4 at 0.1597 0.1823 0.4124; neighbours 1 Li at 2.03 Å, 3 Mn at 2.12–2.28 Å
F ×4 at 0.1509 0.1519 0.7559; neighbours 1 Li at 2.00 Å, 2 Mn at 2.05–2.10 Å
F ×4 at 0.0260 0.3597 0.9175; neighbours 3 Mn at 2.10–2.30 Å, 1 Li at 2.16 Å
Volume 174.9 Å³ per formula unit, formation energy -984 kcal/mol

TaCo2
Space group P6_3/mmc (No. 194), 24 atoms in the conventional cell
Cell: a = 4.750 Å, c = 15.479 Å
Ta ×4 at 0.6667 0.3333 0.3443; neighbours 12 Co at 2.77–2.79 Å, 4 Ta at 2.91 Å
Ta ×4 at 0.0000 0.0000 0.5920; neighbours 12 Co at 2.77–2.79 Å, 4 Ta at 2.85–2.91 Å
Co ×6 at 0.0000 0.5000 0.5000; neighbours 6 Co at 2.38 Å, 6 Ta at 2.77 Å
Co ×6 at 0.1641 0.3282 0.2500; neighbours 6 Co at 2.34–2.41 Å, 6 Ta at 2.79 Å
Co ×4 at 0.3333 0.6667 0.3738; neighbours 6 Co at 2.37–2.39 Å, 6 Ta at 2.78 Å
Volume 37.8 Å³ per formula unit, formation energy -16 kcal/mol

Al8Ta6O27F
Space group P1 (No. 1), 42 atoms in the conventional cell
Cell: a = 7.338 Å, b = 8.592 Å, c = 8.664 Å, α = 63.50 °, β = 64.95 °, γ = 65.14 °
Ta ×1 at 0.7237 0.8146 0.0725; neighbours 6 O at 1.89–2.12 Å
Ta ×1 at 0.7156 0.3224 0.5717; neighbours 6 O at 1.88–2.10 Å
Ta ×1 at 0.8631 0.5870 0.8049; neighbours 6 O at 1.89–2.12 Å
Ta ×1 at 0.8945 0.0741 0.3193; neighbours 6 O at 1.91–2.07 Å
Ta ×1 at 0.3808 0.7374 0.9893; neighbours 6 O at 1.89–2.11 Å
Ta ×1 at 0.3928 0.2319 0.4869; neighbours 6 O at 1.90–2.09 Å
Al ×1 at 0.0011 0.1312 0.8710; neighbours 6 O at 1.87–1.90 Å
Al ×1 at 0.9984 0.6269 0.3721; neighbours 6 O at 1.87–1.91 Å
Al ×1 at 0.1340 0.4018 0.1702; neighbours 6 O at 1.80–1.99 Å
Al ×1 at 0.1186 0.9223 0.6576; neighbours 5 O at 1.82–1.93 Å, 1 F at 1.96 Å
Al ×1 at 0.5690 0.2723 0.0322; neighbours 6 O at 1.81–2.02 Å
Al ×1 at 0.5774 0.7872 0.5106; neighbours 5 O at 1.81–1.93 Å, 1 F at 1.95 Å
Al ×1 at 0.3165 0.1784 0.9395; neighbours 6 O at 1.82–2.11 Å
Al ×1 at 0.3011 0.6907 0.4292; neighbours 5 O at 1.82–1.95 Å, 1 F at 1.93 Å
O ×1 at 0.6644 0.6142 0.0479; neighbours 3 Ta at 2.04–2.07 Å
O ×1 at 0.6691 0.1129 0.5534; neighbours 3 Ta at 2.05 Å
O ×1 at 0.3751 0.5061 0.0216; neighbours 1 Ta at 1.90 Å, 2 Al at 1.90–1.99 Å
O ×1 at 0.3709 0.9997 0.5263; neighbours 2 Al at 1.84–1.93 Å, 1 Ta at 1.93 Å
O ×1 at 0.5289 0.2918 0.8065; neighbours 2 Al at 1.86–2.02 Å, 1 Ta at 1.88 Å
O ×1 at 0.5279 0.7854 0.3120; neighbours 2 Al at 1.85–1.91 Å, 1 Ta at 1.94 Å
O ×1 at 0.0872 0.4287 0.9499; neighbours 2 Al at 1.98–2.11 Å, 1 Ta at 2.12 Å
O ×1 at 0.1004 0.9225 0.4510; neighbours 2 Al at 1.85–1.95 Å, 1 Ta at 1.94 Å
O ×1 at 0.9562 0.6375 0.1687; neighbours 2 Al at 1.87–1.89 Å, 1 Ta at 1.95 Å
O ×1 at 0.9526 0.1473 0.6675; neighbours 2 Al at 1.82–1.88 Å, 1 Ta at 1.97 Å
O ×1 at 0.8096 0.3568 0.8823; neighbours 2 Al at 1.87–1.90 Å, 1 Ta at 1.94 Å
O ×1 at 0.8147 0.8572 0.3762; neighbours 2 Al at 1.81–1.87 Å, 1 Ta at 1.98 Å
O ×1 at 0.2302 0.7192 0.2381; neighbours 2 Al at 1.82–1.87 Å, 1 Ta at 1.93 Å
O ×1 at 0.2424 0.2122 0.7404; neighbours 2 Al at 1.88 Å, 1 Ta at 1.96 Å
O ×1 at 0.1786 0.3933 0.3738; neighbours 2 Al at 1.88 Å, 1 Ta at 1.90 Å
O ×1 at 0.1747 0.8933 0.8683; neighbours 1 Ta at 1.89 Å, 2 Al at 1.90–1.93 Å
O ×1 at 0.7666 0.0381 0.0177; neighbours 1 Ta at 1.89 Å, 2 Al at 1.90–1.95 Å
O ×1 at 0.7602 0.5458 0.5212; neighbours 2 Al at 1.88–1.93 Å, 1 Ta at 1.91 Å
O ×1 at 0.0613 0.1078 0.0738; neighbours 2 Al at 1.89–1.93 Å, 1 Ta at 1.91 Å
O ×1 at 0.0626 0.6007 0.5764; neighbours 1 Ta at 1.89 Å, 2 Al at 1.91 Å
O ×1 at 0.9245 0.7877 0.8179; neighbours 1 Al at 1.89 Å, 2 Ta at 2.01–2.12 Å
O ×1 at 0.9157 0.2968 0.3199; neighbours 1 Al at 1.86 Å, 2 Ta at 1.99–2.10 Å
O ×1 at 0.6067 0.7315 0.7388; neighbours 1 Al at 1.90 Å, 2 Ta at 1.93–2.11 Å
O ×1 at 0.6177 0.2211 0.2498; neighbours 1 Al at 1.89 Å, 2 Ta at 2.03–2.07 Å
O ×1 at 0.4773 0.9408 0.9675; neighbours 1 Al at 1.84 Å, 2 Ta at 2.03–2.06 Å
O ×1 at 0.4693 0.4488 0.4688; neighbours 1 Al at 1.88 Å, 2 Ta at 2.02–2.09 Å
O ×1 at 0.3340 0.1987 0.1325; neighbours 3 Al at 1.80 Å
F ×1 at 0.3346 0.6936 0.6367; neighbours 3 Al at 1.93–1.96 Å
Volume 424.5 Å³ per formula unit, formation energy -3117 kcal/mol

HoCl3O12
Space group P6_3/m (No. 176), 32 atoms in the conventional cell
Cell: a = 9.088 Å, c = 5.619 Å
Ho ×2 at 0.6667 0.3333 0.2500; neighbours 9 O at 2.35–2.44 Å, 3 Cl at 3.67 Å
Cl ×6 at 0.7081 0.6139 0.7500; neighbours 4 O at 1.40–1.45 Å, 1 Ho at 3.67 Å
O ×6 at 0.8079 0.7910 0.7500; neighbours 1 Cl at 1.40 Å
O ×6 at 0.4719 0.4454 0.2500; neighbours 1 Cl at 1.44 Å, 1 Ho at 2.44 Å
O ×12 at 0.7462 0.5437 0.5430; neighbours 1 Cl at 1.45 Å, 1 Ho at 2.35 Å
Volume 200.9 Å³ per formula unit, formation energy -223 kcal/mol

TlV3Se2O12
Space group P6_3 (No. 173), 36 atoms in the conventional cell
Cell: a = 7.098 Å, c = 11.325 Å
Tl ×2 at 0.3333 0.6667 0.9353; neighbours 3 O at 2.97 Å
V ×6 at 0.6665 0.8793 0.6070; neighbours 6 O at 1.65–2.16 Å
Se ×2 at 0.0000 0.0000 0.8307; neighbours 3 O at 1.70 Å
Se ×2 at 0.6667 0.3333 0.8796; neighbours 3 O at 1.70 Å
O ×6 at 0.2218 0.8041 0.4436; neighbours 1 Se at 1.70 Å, 1 V at 1.97 Å
O ×6 at 0.5418 0.4628 0.1352; neighbours 2 V at 1.65–2.14 Å
O ×6 at 0.2555 0.1311 0.5730; neighbours 2 V at 1.66–2.16 Å, 1 Tl at 2.97 Å
O ×6 at 0.8636 0.1135 0.2658; neighbours 1 Se at 1.70 Å, 1 V at 1.91 Å
Volume 247.1 Å³ per formula unit, formation energy -732 kcal/mol

KVSO9
Space group P2_1 (No. 4), 24 atoms in the conventional cell
Cell: a = 5.822 Å, b = 11.802 Å, c = 5.847 Å, β = 108.29 °
K ×2 at 0.8341 0.3168 0.2221; neighbours 8 O at 2.63–2.95 Å
V ×2 at 0.5341 0.6070 0.3232; neighbours 4 O at 1.61–1.93 Å
S ×2 at 0.0131 0.6444 0.2577; neighbours 4 O at 1.43–1.53 Å
O ×2 at 0.7178 0.9312 0.1734; neighbours 2 O at 1.26 Å
O ×2 at 0.9208 0.9354 0.3334; neighbours 1 O at 1.26 Å, 1 K at 2.90 Å
O ×2 at 0.9848 0.5306 0.1678; neighbours 1 S at 1.43 Å, 1 K at 2.72 Å
O ×2 at 0.9572 0.7326 0.0799; neighbours 1 S at 1.43 Å, 1 K at 2.63 Å
O ×2 at 0.8634 0.6616 0.4282; neighbours 1 S at 1.53 Å, 1 V at 1.93 Å, 1 K at 2.89 Å
O ×2 at 0.5580 0.8685 0.2152; neighbours 1 O at 1.27 Å, 1 K at 2.91 Å
O ×2 at 0.7289 0.1613 0.5717; neighbours 1 S at 1.53 Å, 1 V at 1.93 Å, 1 K at 2.95 Å
O ×2 at 0.5477 0.4714 0.3550; neighbours 1 V at 1.61 Å, 1 K at 2.74 Å
O ×2 at 0.4442 0.6325 0.0390; neighbours 1 V at 1.61 Å, 1 K at 2.85 Å
Volume 190.7 Å³ per formula unit, formation energy -382 kcal/mol

Na2CdMnFeP3O12
Space group C2 (No. 5), 80 atoms in the conventional cell
Cell: a = 12.087 Å, b = 12.590 Å, c = 6.501 Å, β = 114.35 °
Na ×2 at 0.0000 0.9858 0.0000; neighbours 8 O at 2.53–2.76 Å
Na ×2 at 0.0000 0.0331 0.5000; neighbours 6 O at 2.34–2.62 Å
Na ×4 at 0.0001 0.5021 0.2505; neighbours 7 O at 2.31–3.02 Å
Mn ×4 at 0.7240 0.6523 0.8955; neighbours 6 O at 2.04–2.27 Å
Cd ×2 at 0.0000 0.2725 0.0000; neighbours 6 O at 2.28–2.32 Å
Cd ×2 at 0.0000 0.7300 0.5000; neighbours 6 O at 2.27–2.37 Å
Fe ×4 at 0.2744 0.3408 0.6131; neighbours 6 O at 1.95–2.13 Å
P ×4 at 0.2637 0.3928 0.1225; neighbours 4 O at 1.53–1.56 Å
P ×4 at 0.7374 0.6041 0.3823; neighbours 4 O at 1.52–1.56 Å
P ×2 at 0.0000 0.7212 0.0000; neighbours 4 O at 1.51–1.56 Å
P ×2 at 0.0000 0.2841 0.5000; neighbours 4 O at 1.53 Å
O ×4 at 0.6609 0.4940 0.8464; neighbours 1 P at 1.53 Å, 1 Mn at 2.11 Å, 2 Na at 2.34–2.53 Å
O ×4 at 0.3207 0.4939 0.6171; neighbours 1 P at 1.56 Å, 1 Fe at 2.00 Å, 2 Na at 2.54–2.62 Å
O ×4 at 0.0427 0.2130 0.7096; neighbours 1 P at 1.53 Å, 1 Mn at 2.16 Å, 1 Cd at 2.28 Å, 1 Na at 2.58 Å
O ×4 at 0.9470 0.7952 0.7886; neighbours 1 P at 1.56 Å, 1 Fe at 2.01 Å, 1 Cd at 2.37 Å, 1 Na at 2.71 Å
O ×4 at 0.6597 0.6538 0.1517; neighbours 1 P at 1.54 Å, 1 Mn at 2.11 Å, 1 Cd at 2.32 Å, 1 Na at 2.76 Å
O ×4 at 0.3215 0.3277 0.3463; neighbours 1 P at 1.56 Å, 1 Fe at 2.04 Å, 1 Cd at 2.32 Å
O ×4 at 0.8694 0.4136 0.9280; neighbours 1 P at 1.53 Å, 1 Cd at 2.29 Å, 2 Na at 2.32–2.57 Å
O ×4 at 0.1299 0.5909 0.5759; neighbours 1 P at 1.52 Å, 1 Cd at 2.27 Å, 2 Na at 2.33–2.54 Å
O ×4 at 0.9091 0.6494 0.0362; neighbours 1 P at 1.51 Å, 1 Mn at 2.04 Å, 1 Na at 2.31 Å
O ×4 at 0.0990 0.3592 0.4920; neighbours 1 P at 1.54 Å, 1 Fe at 1.95 Å, 2 Na at 2.36–3.02 Å
O ×4 at 0.2711 0.3280 0.9269; neighbours 1 P at 1.54 Å, 1 Fe at 2.06 Å, 1 Mn at 2.27 Å
O ×4 at 0.7294 0.6761 0.5688; neighbours 1 P at 1.55 Å, 1 Fe at 2.13 Å, 1 Mn at 2.17 Å
Volume 225.3 Å³ per formula unit, formation energy -1103 kcal/mol

TiNi
Space group Pm-3m (No. 221), 2 atoms in the conventional cell
Cell: a = 3.005 Å
Ti ×1 at 0.5000 0.5000 0.5000; neighbours 8 Ni at 2.60 Å, 6 Ti at 3.00 Å
Ni ×1 at 0.0000 0.0000 0.0000; neighbours 8 Ti at 2.60 Å, 6 Ni at 3.00 Å
Volume 27.1 Å³ per formula unit, formation energy -15 kcal/mol